K3Cr polymorphs (computed, ±7 meV/atom)

a) I4/mmm, 193.9 Å³ per formula unit, relative energy 1 meV/atom
   K: 8 K at 4.01 Å
   K: 4 Cr at 4.01 Å, 8 K at 4.01–4.31 Å
   Cr: 8 K at 4.01 Å

b) Pm-3m, 198.3 Å³ per formula unit, relative energy 10 meV/atom
   K: 8 K at 4.12 Å, 4 Cr at 4.12 Å
   Cr: 12 K at 4.12 Å

c) Fm-3m, 193.5 Å³ per formula unit, relative energy 0 meV/atom
   K: 10 K at 3.98–4.59 Å, 4 Cr at 3.98 Å
   K: 8 K at 3.98 Å
   Cr: 8 K at 3.98 Å

---

Crystal structures (±0.03 eV per atom)

### KNiCrF6
Space group Imma (No. 74), 36 atoms in the conventional cell
Cell: a = 7.081 Å, b = 7.213 Å, c = 10.177 Å
K ×4 at 0.0000 0.7500 0.5965; neighbours 5 F at 2.71–3.05 Å
Cr ×4 at 0.5000 0.5000 0.5000; neighbours 6 F at 1.89–1.91 Å
Ni ×4 at 0.7500 0.7500 0.2500; neighbours 6 F at 1.95–2.00 Å
F ×4 at 0.5000 0.7500 0.5614; neighbours 2 Cr at 1.91 Å
F ×4 at 0.0000 0.2500 0.6694; neighbours 2 Ni at 1.95 Å, 1 K at 2.71 Å
F ×16 at 0.3064 0.9543 0.3771; neighbours 1 Cr at 1.89 Å, 1 Ni at 2.00 Å, 1 K at 3.05 Å
Volume 129.9 Å³ per formula unit, formation energy -25.06 eV per formula unit

---

### MoS3
Space group Imm2 (No. 44), 8 atoms in the conventional cell
Cell: a = 3.701 Å, b = 10.597 Å, c = 5.161 Å
Mo ×2 at 0.5000 0.5000 0.2485; neighbours 4 S at 2.11–2.30 Å
S ×2 at 0.0000 0.5000 0.9829; neighbours 2 Mo at 2.30 Å
S ×4 at 0.5000 0.3391 0.4907; neighbours 1 Mo at 2.11 Å
Volume 101.2 Å³ per formula unit, formation energy -0.61 eV per formula unit

---

### Li3TlCPO7
Space group P1 (No. 1), 26 atoms in the conventional cell
Cell: a = 5.186 Å, b = 6.703 Å, c = 8.960 Å, α = 84.21 °, β = 79.94 °, γ = 85.88 °
Li ×1 at 0.0087 0.4916 0.0011; neighbours 5 O at 1.89–2.38 Å
Li ×1 at 0.4125 0.1662 0.1887; neighbours 4 O at 1.97–2.16 Å
Li ×1 at 0.5126 0.5341 0.4526; neighbours 3 O at 1.86–1.90 Å
Li ×1 at 0.4391 0.0163 0.4791; neighbours 4 O at 1.86–2.13 Å
Li ×1 at 0.6392 0.7501 0.8390; neighbours 4 O at 1.90–2.12 Å
Li ×1 at 0.0994 0.9186 0.9922; neighbours 4 O at 1.92–2.13 Å
Tl ×1 at 0.0117 0.7502 0.3393; neighbours 8 O at 2.62–3.03 Å
Tl ×1 at 0.9278 0.2411 0.6779; neighbours 8 O at 2.14–2.93 Å
P ×1 at 0.9335 0.2426 0.3326; neighbours 4 O at 1.51–1.59 Å
P ×1 at 0.1296 0.7343 0.7143; neighbours 4 O at 1.52–1.56 Å
C ×1 at 0.5519 0.7564 0.1352; neighbours 3 O at 1.27–1.30 Å
C ×1 at 0.3687 0.2139 0.8045; neighbours 3 O at 1.27–1.31 Å
O ×1 at 0.7660 0.7407 0.0365; neighbours 1 C at 1.30 Å, 3 Li at 1.99–2.13 Å
O ×1 at 0.3815 0.9020 0.1134; neighbours 1 C at 1.29 Å, 2 Li at 1.96–1.98 Å, 1 Tl at 2.71 Å
O ×1 at 0.6984 0.1320 0.3093; neighbours 1 P at 1.53 Å, 2 Li at 1.97 Å, 1 Tl at 2.95 Å
O ×1 at 0.0640 0.3628 0.1911; neighbours 1 P at 1.51 Å, 2 Li at 1.89–2.16 Å, 1 Tl at 3.01 Å
O ×1 at 0.5098 0.6300 0.2509; neighbours 1 C at 1.27 Å, 1 Li at 1.86 Å, 2 Tl at 2.66–3.03 Å
O ×1 at 0.1435 0.1016 0.3943; neighbours 1 P at 1.53 Å, 2 Li at 1.86–2.13 Å, 2 Tl at 2.62–2.81 Å
O ×1 at 0.8322 0.3812 0.4674; neighbours 1 P at 1.59 Å, 1 Li at 1.90 Å, 2 Tl at 2.14–2.77 Å
O ×1 at 0.3259 0.7344 0.5665; neighbours 1 P at 1.52 Å, 2 Li at 1.88–2.06 Å, 1 Tl at 2.81 Å
O ×1 at 0.9518 0.5534 0.7472; neighbours 1 P at 1.55 Å, 2 Li at 2.12–2.34 Å, 1 Tl at 2.26 Å
O ×1 at 0.3738 0.2089 0.6587; neighbours 1 C at 1.31 Å, 1 Li at 2.13 Å, 2 Tl at 2.29–2.93 Å
O ×1 at 0.9206 0.9133 0.7095; neighbours 1 P at 1.56 Å, 1 Li at 2.01 Å, 1 Tl at 2.19 Å
O ×1 at 0.2724 0.7375 0.8494; neighbours 1 P at 1.53 Å, 3 Li at 1.90–2.38 Å
O ×1 at 0.5778 0.2359 0.8559; neighbours 1 C at 1.27 Å, 1 Tl at 2.20 Å
O ×1 at 0.1475 0.2001 0.8934; neighbours 1 C at 1.28 Å, 2 Li at 2.02–2.28 Å, 1 Tl at 2.39 Å
Volume 152.3 Å³ per formula unit, formation energy -26.77 eV per formula unit

---

Li3CrO4 polymorphs (±7 meV/atom)

A) Pmn2_1, 82.7 Å³ per formula unit, relative energy 0 meV/atom
   Li: 4 O at 1.92–1.98 Å
   Cr: 4 O at 1.70 Å
   O: 1 Cr at 1.70 Å, 3 Li at 1.92–1.98 Å

B) P1, 88.3 Å³ per formula unit, relative energy 65 meV/atom
   Li: 4 to 5 O at 1.88–2.48 Å
   Cr: 4 O at 1.65–1.76 Å
   O: 1 Cr at 1.65–1.76 Å, 2 to 4 Li at 1.88–2.48 Å

C) Cmm2, 65.3 Å³ per formula unit, relative energy 73 meV/atom
   Li: 6 O at 1.96–2.19 Å
   Cr: 6 O at 1.74–2.09 Å
   O: 1 to 2 Cr at 1.74–2.09 Å, 4 to 5 Li at 1.96–2.19 Å